# Polymorphs of CuSm3Se6 (calculated, ±7 meV/atom)

A) P2_1/m, 234.5 Å³ per formula unit, relative energy 0 meV/atom; a = 7.094 Å, b = 16.880 Å, c = 7.836 Å, β = 90.6 °
   Sm: 8 Se at 2.82–3.14 Å
   Cu: 4 Se at 2.38–2.55 Å
   Se: 0 to 2 Cu at 2.38–2.55 Å, 4 Sm at 2.82–3.14 Å, 0 to 1 Se at 2.47–2.49 Å

B) Pca2_1, 234.1 Å³ per formula unit, relative energy 3 meV/atom; a = 7.812 Å, b = 7.102 Å, c = 16.880 Å
   Sm: 8 Se at 2.82–3.10 Å
   Cu: 4 Se at 2.40–2.61 Å
   Se: 0 to 2 Cu at 2.40–2.61 Å, 4 Sm at 2.82–3.10 Å, 0 to 1 Se at 2.48 Å